## Crystal structures (computed, machine-learned potential, ±5 kJ/mol per atom)

Zn2CrN3
Space group Cmc2_1 (No. 36), 24 atoms in the conventional cell
Cell: a = 9.554 Å, b = 5.576 Å, c = 5.163 Å
Zn ×8 at 0.8371 0.3326 0.5316
Cr ×4 at 0.0000 0.1689 0.0428
N ×8 at 0.8466 0.3166 0.1336
N ×4 at 0.0000 0.1387 0.6825
Volume 68.8 Å³ per formula unit, formation energy -78 kJ/mol

Mo3Sn
Space group Cmmm (No. 65), 8 atoms in the conventional cell
Cell: a = 3.277 Å, b = 4.679 Å, c = 8.787 Å
Sn ×2 at 0.0000 0.5000 0.0000
Mo ×4 at 0.0000 0.0000 0.7393
Mo ×2 at 0.0000 0.5000 0.5000
Volume 67.4 Å³ per formula unit, formation energy 101 kJ/mol

Y2Au2Sn
Space group P4_2/mnm (No. 136), 20 atoms in the conventional cell
Cell: a = 7.769 Å, c = 7.468 Å
Y ×4 at 0.8423 0.1577 0.5000
Y ×4 at 0.6845 0.6845 0.5000
Sn ×4 at 0.5000 0.0000 0.2500
Au ×8 at 0.6270 0.3730 0.2788
Volume 112.7 Å³ per formula unit, formation energy -430 kJ/mol

SrAlSi5N7O2
Space group P1 (No. 1), 16 atoms in the conventional cell
Cell: a = 4.867 Å, b = 6.769 Å, c = 6.790 Å, α = 91.01 °, β = 110.45 °, γ = 111.06 °
Sr ×1 at 0.7247 0.9524 0.0224
Al ×1 at 0.6431 0.4653 0.1462
Si ×1 at 0.3423 0.6664 0.3339
Si ×1 at 0.3487 0.3447 0.6560
Si ×1 at 0.0280 0.5366 0.8528
Si ×1 at 0.0413 0.8591 0.5367
Si ×1 at 0.6522 0.1429 0.4763
N ×1 at 0.0069 0.6984 0.3197
N ×1 at 0.9978 0.3197 0.6793
N ×1 at 0.3183 0.5599 0.0970
N ×1 at 0.6705 0.4469 0.8861
N ×1 at 0.6821 0.9003 0.4451
N ×1 at 0.3278 0.1074 0.5426
N ×1 at 0.1427 0.7794 0.7748
O ×1 at 0.4322 0.5006 0.4885
O ×1 at 0.6103 0.2200 0.2426
Volume 193.0 Å³ per formula unit, formation energy -2689 kJ/mol

MgCr4W2O12
Space group P2 (No. 3), 19 atoms in the conventional cell
Cell: a = 4.728 Å, b = 8.548 Å, c = 4.738 Å, β = 90.66 °
Mg ×1 at 0.0000 0.1814 0.5000
Cr ×1 at 0.0000 0.6696 0.0000
Cr ×1 at 0.5000 0.8186 0.5000
Cr ×1 at 0.5000 0.1597 0.5000
Cr ×1 at 0.0000 0.3377 0.0000
W ×1 at 0.0000 0.9730 0.0000
W ×1 at 0.5000 0.5124 0.5000
O ×2 at 0.2597 0.0000 0.6822
O ×2 at 0.7770 0.4974 0.8042
O ×2 at 0.7229 0.3279 0.3269
O ×2 at 0.7204 0.6637 0.3033
O ×2 at 0.7715 0.8263 0.8069
O ×2 at 0.2184 0.1584 0.1742
Volume 191.5 Å³ per formula unit, formation energy -4053 kJ/mol

Li2CoH8S2O12
Space group P2_1/c (No. 14), 50 atoms in the conventional cell
Cell: a = 5.281 Å, b = 7.932 Å, c = 10.529 Å, β = 99.66 °
Li ×4 at 0.6111 0.5608 0.8687
Co ×2 at 0.5000 0.0000 0.0000
H ×4 at 0.2759 0.7085 0.9833
H ×4 at 0.6906 0.1546 0.8251
H ×4 at 0.7180 0.9576 0.8075
H ×4 at 0.1683 0.8018 0.8591
S ×4 at 0.1192 0.2923 0.8686
O ×4 at 0.1569 0.1295 0.9362
O ×4 at 0.3005 0.4178 0.9327
O ×4 at 0.3293 0.7804 0.9175
O ×4 at 0.8505 0.3475 0.8690
O ×4 at 0.5955 0.0483 0.8173
O ×4 at 0.8470 0.7729 0.7675
Volume 217.4 Å³ per formula unit, formation energy -3655 kJ/mol

Cs2LiYBr6
Space group Fm-3m (No. 225), 40 atoms in the conventional cell
Cell: a = 10.918 Å
Cs ×8 at 0.2500 0.7500 0.7500
Li ×4 at 0.0000 0.0000 0.0000
Y ×4 at 0.0000 0.0000 0.5000
Br ×24 at 0.2527 0.5000 0.0000
Volume 325.3 Å³ per formula unit, formation energy -2049 kJ/mol

Ca5Zr4TiGe5O25
Space group P-1 (No. 2), 80 atoms in the conventional cell
Cell: a = 5.741 Å, b = 7.815 Å, c = 24.265 Å, α = 81.26 °, β = 87.57 °, γ = 73.24 °
Ca ×2 at 0.7231 0.3284 0.1240
Ca ×2 at 0.1208 0.1268 0.9298
Ca ×2 at 0.5116 0.9384 0.7304
Ca ×2 at 0.9134 0.7365 0.5274
Ca ×2 at 0.3114 0.5447 0.3217
Zr ×2 at 0.0969 0.7006 0.7026
Zr ×1 at 0.5000 0.5000 0.5000
Zr ×1 at 0.0000 0.5000 0.0000
Zr ×2 at 0.3993 0.3018 0.8044
Zr ×2 at 0.7996 0.0999 0.6013
Ti ×2 at 0.3027 0.0999 0.0980
Ge ×2 at 0.0062 0.9629 0.2090
Ge ×2 at 0.1990 0.3636 0.6146
Ge ×2 at 0.5991 0.1654 0.4111
Ge ×2 at 0.4055 0.7656 0.0144
Ge ×2 at 0.7979 0.5678 0.8182
O ×2 at 0.5410 0.8929 0.1264
O ×2 at 0.7638 0.2787 0.5305
O ×2 at 0.1653 0.0784 0.3274
O ×2 at 0.9367 0.6921 0.9311
O ×2 at 0.3582 0.4779 0.7337
O ×2 at 0.8047 0.8375 0.2304
O ×2 at 0.0059 0.2335 0.6382
O ×2 at 0.4051 0.0360 0.4347
O ×2 at 0.1974 0.6445 0.0344
O ×2 at 0.5958 0.4436 0.8404
O ×2 at 0.2533 0.9813 0.0323
O ×2 at 0.4450 0.3747 0.4321
O ×2 at 0.8486 0.1740 0.2289
O ×2 at 0.6499 0.7830 0.8365
O ×2 at 0.0428 0.5735 0.6350
O ×2 at 0.1920 0.3857 0.2551
O ×2 at 0.3902 0.7847 0.6619
O ×2 at 0.7911 0.5859 0.4585
O ×2 at 0.5778 0.1850 0.0587
O ×2 at 0.9764 0.9849 0.8638
O ×2 at 0.9087 0.5409 0.1570
O ×2 at 0.1064 0.9346 0.5638
O ×2 at 0.5069 0.7363 0.3604
O ×2 at 0.3060 0.3486 0.9589
O ×2 at 0.7057 0.1457 0.7635
Volume 515.2 Å³ per formula unit, formation energy -11799 kJ/mol